Relaxed crystal structures (calculated, from a machine-learned potential, ±0.05 eV/atom)

Fe2NbV3P6O24
Space group P1 (No. 1), 36 atoms in the conventional cell
Cell: a = 8.446 Å, b = 8.457 Å, c = 8.525 Å, α = 60.56 °, β = 60.73 °, γ = 60.86 °
Nb ×1 at 0.8568 0.8573 0.8566; neighbours 6 O at 1.90–2.04 Å
V ×1 at 0.3576 0.3596 0.3609; neighbours 6 O at 1.93–2.06 Å
V ×1 at 0.1420 0.1448 0.1416; neighbours 6 O at 1.92–2.05 Å
V ×1 at 0.6424 0.6393 0.6410; neighbours 6 O at 1.93–2.04 Å
Fe ×1 at 0.0026 0.0016 0.0020; neighbours 6 O at 2.12–2.24 Å
Fe ×1 at 0.5012 0.5016 0.5011; neighbours 6 O at 2.13–2.19 Å
P ×1 at 0.4495 0.7467 0.0448; neighbours 4 O at 1.49–1.57 Å
P ×1 at 0.7477 0.0446 0.4509; neighbours 4 O at 1.49–1.57 Å
P ×1 at 0.0449 0.4512 0.7471; neighbours 4 O at 1.50–1.57 Å
P ×1 at 0.9583 0.5386 0.2533; neighbours 4 O at 1.50–1.58 Å
P ×1 at 0.2550 0.9595 0.5389; neighbours 4 O at 1.49–1.58 Å
P ×1 at 0.5384 0.2539 0.9599; neighbours 4 O at 1.49–1.58 Å
O ×1 at 0.6848 0.8859 0.4946; neighbours 1 P at 1.49 Å, 1 V at 1.94 Å
O ×1 at 0.8882 0.4987 0.6798; neighbours 1 P at 1.50 Å, 1 V at 1.93 Å
O ×1 at 0.4954 0.6850 0.8872; neighbours 1 P at 1.49 Å, 1 V at 1.97 Å
O ×1 at 0.2566 0.9083 0.0641; neighbours 1 P at 1.53 Å, 1 V at 2.04 Å, 1 Fe at 2.13 Å
O ×1 at 0.6143 0.8185 0.9946; neighbours 1 P at 1.57 Å, 1 Nb at 1.90 Å
O ×1 at 0.4471 0.5881 0.2389; neighbours 1 P at 1.53 Å, 1 V at 2.02 Å, 1 Fe at 2.19 Å
O ×1 at 0.9110 0.0615 0.2598; neighbours 1 P at 1.53 Å, 1 V at 2.01 Å, 1 Fe at 2.18 Å
O ×1 at 0.5912 0.2393 0.4473; neighbours 1 P at 1.53 Å, 1 V at 2.05 Å, 1 Fe at 2.17 Å
O ×1 at 0.0011 0.3909 0.1758; neighbours 1 P at 1.50 Å, 1 V at 1.92 Å
O ×1 at 0.2399 0.4494 0.5916; neighbours 1 P at 1.53 Å, 1 V at 2.06 Å, 1 Fe at 2.15 Å
O ×1 at 0.9368 0.7417 0.0909; neighbours 1 P at 1.58 Å, 1 Nb at 2.04 Å, 1 Fe at 2.20 Å
O ×1 at 0.1803 0.0039 0.3900; neighbours 1 P at 1.49 Å, 1 V at 1.95 Å
O ×1 at 0.8184 0.9914 0.6158; neighbours 1 P at 1.57 Å, 1 Nb at 1.90 Å
O ×1 at 0.0587 0.2583 0.9083; neighbours 1 P at 1.53 Å, 1 V at 2.05 Å, 1 Fe at 2.12 Å
O ×1 at 0.7611 0.5541 0.4095; neighbours 1 P at 1.53 Å, 1 V at 2.04 Å, 1 Fe at 2.13 Å
O ×1 at 0.9919 0.6147 0.8197; neighbours 1 P at 1.57 Å, 1 Nb at 1.90 Å
O ×1 at 0.4120 0.7618 0.5572; neighbours 1 P at 1.54 Å, 1 V at 2.01 Å, 1 Fe at 2.17 Å
O ×1 at 0.0919 0.9356 0.7407; neighbours 1 P at 1.58 Å, 1 Nb at 2.02 Å, 1 Fe at 2.24 Å
O ×1 at 0.5563 0.4123 0.7629; neighbours 1 P at 1.54 Å, 1 V at 1.99 Å, 1 Fe at 2.19 Å
O ×1 at 0.3888 0.1797 0.9975; neighbours 1 P at 1.51 Å, 1 V at 1.92 Å
O ×1 at 0.7418 0.0919 0.9337; neighbours 1 P at 1.58 Å, 1 Nb at 2.02 Å, 1 Fe at 2.23 Å
O ×1 at 0.5079 0.3081 0.1174; neighbours 1 P at 1.49 Å, 1 V at 1.97 Å
O ×1 at 0.1151 0.5061 0.3131; neighbours 1 P at 1.50 Å, 1 V at 1.94 Å
O ×1 at 0.3134 0.1162 0.5114; neighbours 1 P at 1.51 Å, 1 V at 1.93 Å
Volume 437.5 Å³ per formula unit, formation energy -2.490 eV/atom

BeNpO3
Space group Pm-3m (No. 221), 5 atoms in the conventional cell
Cell: a = 3.545 Å
Np ×1 at 0.0000 0.0000 0.0000; neighbours 12 O at 2.51 Å
Be ×1 at 0.5000 0.5000 0.5000; neighbours 6 O at 1.77 Å
O ×3 at 0.5000 0.5000 0.0000; neighbours 2 Be at 1.77 Å, 4 Np at 2.51 Å
Volume 44.6 Å³ per formula unit, formation energy -3.062 eV/atom

La7SmMn2Fe6O24
Space group P1 (No. 1), 40 atoms in the conventional cell
Cell: a = 7.746 Å, b = 7.790 Å, c = 7.922 Å, α = 90.72 °, β = 90.24 °, γ = 90.00 °
La ×1 at 0.5002 0.2344 0.0241; neighbours 12 O at 2.40–3.34 Å
La ×1 at 0.5008 0.2281 0.5156; neighbours 12 O at 2.41–3.31 Å
La ×1 at 0.4994 0.7226 0.0151; neighbours 11 O at 2.41–3.40 Å
La ×1 at 0.4994 0.7338 0.5211; neighbours 12 O at 2.42–3.33 Å
La ×1 at 0.0006 0.2726 0.4834; neighbours 12 O at 2.40–3.30 Å
La ×1 at 0.9993 0.7754 0.9860; neighbours 12 O at 2.42–3.33 Å
La ×1 at 0.0000 0.7663 0.4786; neighbours 12 O at 2.40–3.33 Å
Sm ×1 at 0.0009 0.2705 0.9680; neighbours 10 O at 2.35–3.26 Å
Mn ×1 at 0.7510 0.5005 0.7506; neighbours 6 O at 1.93–2.11 Å
Mn ×1 at 0.2488 0.4973 0.2482; neighbours 6 O at 1.93–2.09 Å
Fe ×1 at 0.7508 0.0010 0.2493; neighbours 6 O at 1.98–2.05 Å
Fe ×1 at 0.7507 0.0017 0.7514; neighbours 6 O at 1.97–2.04 Å
Fe ×1 at 0.7522 0.4978 0.2484; neighbours 6 O at 1.95–2.06 Å
Fe ×1 at 0.2490 0.0010 0.2493; neighbours 6 O at 1.98–2.04 Å
Fe ×1 at 0.2493 0.0016 0.7513; neighbours 6 O at 1.99–2.04 Å
Fe ×1 at 0.2492 0.5004 0.7500; neighbours 6 O at 1.97–2.04 Å
O ×1 at 0.4992 0.9694 0.2014; neighbours 2 Fe at 1.99 Å, 4 La at 2.41–3.18 Å
O ×1 at 0.5009 0.0453 0.7815; neighbours 2 Fe at 1.98 Å, 4 La at 2.41–3.16 Å
O ×1 at 0.4924 0.5425 0.2784; neighbours 1 Mn at 1.93 Å, 1 Fe at 2.06 Å, 4 La at 2.42–3.11 Å
O ×1 at 0.5064 0.4724 0.7052; neighbours 1 Mn at 1.94 Å, 1 Fe at 2.04 Å, 4 La at 2.41–3.15 Å
O ×1 at 0.0004 0.0252 0.2992; neighbours 2 Fe at 1.98 Å, 3 La at 2.40–3.13 Å, 1 Sm at 3.26 Å
O ×1 at 0.9990 0.9552 0.7200; neighbours 2 Fe at 1.97 Å, 3 La at 2.40–3.12 Å, 1 Sm at 3.13 Å
O ×1 at 0.0074 0.4460 0.2121; neighbours 1 Mn at 1.93 Å, 1 Fe at 2.04 Å, 1 Sm at 2.35 Å, 3 La at 2.55–3.25 Å
O ×1 at 0.9938 0.5271 0.7997; neighbours 1 Mn at 1.93 Å, 1 Fe at 2.03 Å, 1 Sm at 2.42 Å, 3 La at 2.42–3.18 Å
O ×1 at 0.7100 0.2485 0.2911; neighbours 2 Fe at 1.98–2.00 Å, 3 La at 2.42–2.72 Å
O ×1 at 0.7930 0.2556 0.7161; neighbours 1 Mn at 1.95 Å, 1 Fe at 2.03 Å, 3 La at 2.46–3.34 Å, 1 Sm at 2.56 Å
O ×1 at 0.7875 0.7501 0.2106; neighbours 2 Fe at 2.00–2.01 Å, 4 La at 2.44–3.33 Å
O ×1 at 0.7120 0.7463 0.7878; neighbours 1 Mn at 1.96 Å, 1 Fe at 2.04 Å, 4 La at 2.45–3.33 Å
O ×1 at 0.2913 0.2517 0.2891; neighbours 1 Mn at 1.97 Å, 1 Fe at 2.00 Å, 3 La at 2.42–2.74 Å
O ×1 at 0.2065 0.2505 0.7154; neighbours 2 Fe at 1.99 Å, 3 La at 2.44–3.34 Å, 1 Sm at 2.57 Å
O ×1 at 0.2099 0.7465 0.2132; neighbours 1 Mn at 1.99 Å, 1 Fe at 2.02 Å, 4 La at 2.44–3.31 Å
O ×1 at 0.2878 0.7513 0.7887; neighbours 2 Fe at 2.00 Å, 4 La at 2.44–3.31 Å
O ×1 at 0.7973 0.0448 0.9998; neighbours 2 Fe at 2.02–2.04 Å, 1 Sm at 2.38 Å, 2 La at 2.62–2.74 Å
O ×1 at 0.7093 0.9647 0.5018; neighbours 2 Fe at 2.02–2.05 Å, 4 La at 2.43–3.30 Å
O ×1 at 0.7113 0.4593 0.0076; neighbours 1 Fe at 1.95 Å, 1 Mn at 2.09 Å, 3 La at 2.40–3.33 Å, 1 Sm at 2.70 Å
O ×1 at 0.7926 0.5370 0.4908; neighbours 1 Fe at 1.96 Å, 1 Mn at 2.11 Å, 4 La at 2.41–3.31 Å
O ×1 at 0.2024 0.0441 0.0011; neighbours 2 Fe at 2.03 Å, 1 Sm at 2.37 Å, 3 La at 2.62–3.40 Å
O ×1 at 0.2911 0.9655 0.5005; neighbours 2 Fe at 2.03 Å, 4 La at 2.43–3.29 Å
O ×1 at 0.2884 0.4599 0.9926; neighbours 1 Fe at 1.97 Å, 1 Mn at 2.07 Å, 3 La at 2.42–3.33 Å, 1 Sm at 2.68 Å
O ×1 at 0.2084 0.5364 0.5061; neighbours 1 Fe at 1.98 Å, 1 Mn at 2.09 Å, 4 La at 2.42–3.30 Å
Volume 478.0 Å³ per formula unit, formation energy -2.869 eV/atom

AlH3O3
Space group P2_1/c (No. 14), 56 atoms in the conventional cell
Cell: a = 8.600 Å, b = 5.038 Å, c = 12.564 Å, β = 130.07 °
Al ×4 at 0.6700 0.0334 0.0019; neighbours 6 O at 1.82–1.92 Å
Al ×4 at 0.8368 0.5269 0.0021; neighbours 6 O at 1.86–1.95 Å
H ×4 at 0.7030 0.6424 0.1247; neighbours 1 O at 0.96 Å
H ×4 at 0.1773 0.0577 0.1032; neighbours 1 O at 0.97 Å
H ×4 at 0.2035 0.6116 0.2050; neighbours 1 O at 0.97 Å
H ×4 at 0.5664 0.3178 0.1143; neighbours 1 O at 0.97 Å
H ×4 at 0.0014 0.2234 0.2069; neighbours 1 O at 0.97 Å
H ×4 at 0.5128 0.6629 0.2037; neighbours 1 O at 0.98 Å
O ×4 at 0.7915 0.7205 0.1114; neighbours 1 H at 0.96 Å, 2 Al at 1.90–1.92 Å
O ×4 at 0.2749 0.1550 0.1037; neighbours 1 H at 0.97 Å, 2 Al at 1.90–1.92 Å
O ×4 at 0.1067 0.6361 0.1049; neighbours 1 H at 0.97 Å, 2 Al at 1.87–1.89 Å
O ×4 at 0.5897 0.1331 0.1075; neighbours 1 H at 0.97 Å, 2 Al at 1.90 Å
O ×4 at 0.9077 0.2194 0.1059; neighbours 1 H at 0.97 Å, 2 Al at 1.82–1.86 Å
O ×4 at 0.4274 0.6473 0.1029; neighbours 1 H at 0.98 Å, 2 Al at 1.90–1.95 Å
Volume 52.1 Å³ per formula unit, formation energy -1.986 eV/atom

* * *

Relaxed crystal structures (±1.2 kcal/mol per atom)

Na6MgO4
Space group P6_3mc (No. 186), 22 atoms in the conventional cell
Cell: a = 7.527 Å, c = 5.822 Å
Na ×6 at 0.8588 0.7176 0.8877
Na ×6 at 0.5370 0.4630 0.2120
Mg ×2 at 0.6667 0.3333 0.6079
O ×6 at 0.8095 0.6190 0.4972
O ×2 at 0.6667 0.3333 0.9420
Volume 142.9 Å³ per formula unit, formation energy -437 kcal/mol

---

Li3Ti3P4O16
Space group P2_1 (No. 4), 52 atoms in the conventional cell
Cell: a = 7.620 Å, b = 7.978 Å, c = 10.115 Å, β = 95.40 °
Li ×2 at 0.8444 0.6234 0.6638
Li ×2 at 0.3679 0.8586 0.9196
Li ×2 at 0.3550 0.8733 0.4223
Ti ×2 at 0.7451 0.0085 0.1280
Ti ×2 at 0.7379 0.9962 0.6212
Ti ×2 at 0.8528 0.6432 0.1772
P ×2 at 0.9569 0.8050 0.8920
P ×2 at 0.9579 0.8082 0.4065
P ×2 at 0.4505 0.7014 0.1492
P ×2 at 0.4524 0.6896 0.6462
O ×2 at 0.8236 0.8570 0.2838
O ×2 at 0.8179 0.8723 0.7881
O ×2 at 0.8757 0.8011 0.0284
O ×2 at 0.8868 0.4258 0.0894
O ×2 at 0.8582 0.7951 0.5283
O ×2 at 0.8895 0.4236 0.5800
O ×2 at 0.9857 0.1303 0.1471
O ×2 at 0.0088 0.6310 0.3502
O ×2 at 0.3200 0.6413 0.0356
O ×2 at 0.3661 0.7018 0.2785
O ×2 at 0.3124 0.6245 0.5362
O ×2 at 0.3935 0.0736 0.3365
O ×2 at 0.3596 0.6977 0.7761
O ×2 at 0.3900 0.0782 0.8376
O ×2 at 0.4817 0.3728 0.8950
O ×2 at 0.4978 0.3667 0.3968
Volume 306.1 Å³ per formula unit, formation energy -1668 kcal/mol

---

Cs2CuAsCl6
Space group Fm-3m (No. 225), 40 atoms in the conventional cell
Cell: a = 10.062 Å
Cs ×8 at 0.2500 0.7500 0.2500
Cu ×4 at 0.5000 0.5000 0.5000
As ×4 at 0.5000 0.0000 0.5000
Cl ×24 at 0.2485 0.5000 0.5000
Volume 254.6 Å³ per formula unit, formation energy -327 kcal/mol

---

Li4CoMn4Ti4O18
Space group Pbam (No. 55), 62 atoms in the conventional cell
Cell: a = 9.070 Å, b = 24.025 Å, c = 2.872 Å
Li ×4 at 0.7047 0.9871 0.0000
Li ×4 at 0.6809 0.1936 0.0000
Ti ×4 at 0.4884 0.0996 0.0000
Ti ×4 at 0.6802 0.8087 0.5000
Mn ×4 at 0.4806 0.3179 0.0000
Mn ×4 at 0.6623 0.5808 0.5000
Co ×2 at 0.5000 0.5000 0.0000
O ×4 at 0.4772 0.4202 0.0000
O ×4 at 0.5704 0.9457 0.5000
O ×4 at 0.5280 0.1587 0.5000
O ×4 at 0.6535 0.6601 0.5000
O ×4 at 0.6480 0.7574 0.0000
O ×4 at 0.6414 0.5024 0.5000
O ×4 at 0.6068 0.2960 0.5000
O ×4 at 0.7037 0.8622 0.0000
O ×4 at 0.6923 0.0768 0.0000
Volume 312.9 Å³ per formula unit, formation energy -1772 kcal/mol

---

LiMn2P2O8
Space group P1 (No. 1), 78 atoms in the conventional cell
Cell: a = 7.195 Å, b = 8.165 Å, c = 14.435 Å, α = 90.88 °, β = 90.01 °, γ = 90.05 °
Li: neighbours 4 O at 1.85–2.05 Å
Mn: neighbours 6 O at 1.83–2.65 Å
P: neighbours 4 O at 1.48–1.60 Å
O: neighbours 1 P at 1.48–1.60 Å, 0 to 1 Li at 1.85–2.05 Å, 1 to 2 Mn at 1.83–2.65 Å
Volume 141.3 Å³ per formula unit, formation energy -727 kcal/mol

---

CuGa2
Space group P4/mmm (No. 123), 3 atoms in the conventional cell
Cell: a = 2.805 Å, c = 5.794 Å
Ga ×2 at 0.5000 0.5000 0.2852
Cu ×1 at 0.0000 0.0000 0.0000
Volume 45.6 Å³ per formula unit, formation energy -9 kcal/mol

---

Li2O2
Space group P6_3/mmc (No. 194), 8 atoms in the conventional cell
Cell: a = 3.259 Å, c = 7.770 Å
Li ×4 at 0.3333 0.6667 0.8964
O ×4 at 0.3333 0.6667 0.1534
Volume 35.7 Å³ per formula unit, formation energy -136 kcal/mol

---

NiMn2N2
Space group I4/mmm (No. 139), 10 atoms in the conventional cell
Cell: a = 2.874 Å, c = 11.838 Å
Mn ×4 at 0.5000 0.5000 0.8435
Ni ×2 at 0.0000 0.0000 0.0000
N ×4 at 0.0000 0.0000 0.1583
Volume 48.9 Å³ per formula unit, formation energy -36 kcal/mol